Crystal structures (computed, ±3 kJ/mol per atom)

### YCuTe2
Space group P3m1 (No. 156), 4 atoms in the conventional cell
Cell: a = 4.322 Å, c = 6.860 Å
Y ×1 at 0.0000 0.0000 0.9898; neighbours 6 Te at 3.00–3.12 Å, 3 Cu at 3.60 Å, 6 Y at 4.32 Å
Cu ×1 at 0.3333 0.6667 0.3679; neighbours 4 Te at 2.60 Å, 3 Y at 3.60 Å
Te ×1 at 0.3333 0.6667 0.7463; neighbours 1 Cu at 2.60 Å, 3 Y at 3.00 Å
Te ×1 at 0.6667 0.3333 0.2620; neighbours 3 Cu at 2.60 Å, 3 Y at 3.12 Å
Volume 111.0 Å³ per formula unit, formation energy −425 kJ/mol
Same arrangement of atoms: YAgTe2, TbCuTe2, ErAgTe2, DyCuTe2

### Y4CuTe8
Space group Pc (No. 7), 26 atoms in the conventional cell
Cell: a = 11.072 Å, b = 6.030 Å, c = 15.149 Å, β = 132.96 °
Y ×2 at 0.0632 0.0046 0.6545; neighbours 8 Te at 2.98–3.29 Å, 1 Cu at 3.14 Å, 2 Y at 4.26–4.30 Å
Y ×2 at 0.5545 0.0078 0.1507; neighbours 8 Te at 3.01–3.30 Å, 1 Cu at 3.74 Å, 2 Y at 4.30–4.42 Å
Y ×2 at 0.9423 0.5065 0.8502; neighbours 8 Te at 3.03–3.25 Å, 1 Cu at 3.13 Å, 2 Y at 4.30–4.42 Å
Y ×2 at 0.4379 0.4908 0.3407; neighbours 8 Te at 3.02–3.23 Å, 1 Cu at 3.35 Å, 2 Y at 4.26–4.30 Å
Cu ×2 at 0.7952 0.6835 0.5996; neighbours 4 Te at 2.58–2.67 Å, 4 Y at 3.13–3.74 Å
Te ×2 at 0.7480 0.2447 0.4088; neighbours 2 Te at 3.00–3.03 Å, 4 Y at 3.20–3.24 Å
Te ×2 at 0.7471 0.2532 0.9076; neighbours 1 Cu at 2.60 Å, 2 Te at 3.00–3.03 Å, 4 Y at 3.21–3.30 Å
Te ×2 at 0.4075 0.9935 0.3950; neighbours 4 Y at 2.98–3.22 Å
Te ×2 at 0.9097 1.0000 0.7634; neighbours 1 Cu at 2.67 Å, 4 Y at 3.04–3.25 Å
Te ×2 at 0.2518 0.7463 0.0890; neighbours 2 Te at 3.01 Å, 4 Y at 3.17–3.23 Å
Te ×2 at 0.2469 0.7533 0.5868; neighbours 2 Te at 3.01 Å, 4 Y at 3.18–3.22 Å
Te ×2 at 0.5864 0.5026 0.1009; neighbours 1 Cu at 2.58 Å, 4 Y at 3.07–3.22 Å
Te ×2 at 0.0911 0.4954 0.7408; neighbours 1 Cu at 2.66 Å, 4 Y at 3.02–3.27 Å
Volume 370.1 Å³ per formula unit, formation energy −1650 kJ/mol

### YCu3Te3
Space group R-3 (No. 148), 42 atoms in the conventional cell
Cell: a = 7.377 Å, c = 20.827 Å
Y ×6 at 0.3333 0.6667 0.8313; neighbours 6 Te at 3.04 Å, 6 Cu at 3.46–3.62 Å, 3 Y at 4.26 Å
Cu ×18 at 0.3129 0.3452 0.7069; neighbours 4 Te at 2.59–2.71 Å, 3 Cu at 2.85–3.26 Å, 2 Y at 3.46–3.62 Å
Te ×18 at 0.3542 0.3377 0.9142; neighbours 4 Cu at 2.59–2.71 Å, 2 Y at 3.04 Å
Volume 163.6 Å³ per formula unit, formation energy −472 kJ/mol
Same arrangement of atoms: DyCu3Te3, TbCu3Te3, ErCu3Te3, TmCu3Te3

### ZrCu2Te3
Space group C2/m (No. 12), 24 atoms in the conventional cell
Cell: a = 20.225 Å, b = 4.044 Å, c = 7.244 Å, β = 97.52 °
Zr ×4 at 0.6459 0.5000 0.5535; neighbours 6 Te at 2.75–3.07 Å, 3 Cu at 2.87–2.98 Å, 2 Zr at 4.04 Å
Cu ×4 at 0.9523 0.5000 0.3494; neighbours 4 Te at 2.60–2.66 Å, 1 Cu at 2.72 Å, 2 Zr at 2.98 Å
Cu ×4 at 0.7127 0.5000 0.9285; neighbours 4 Te at 2.59–2.70 Å, 2 Cu at 2.65 Å, 1 Zr at 2.87 Å
Te ×4 at 0.9180 0.5000 0.6826; neighbours 2 Cu at 2.60–2.66 Å, 2 Zr at 2.85 Å
Te ×4 at 0.7488 0.0000 0.7162; neighbours 3 Cu at 2.59–2.70 Å, 3 Zr at 3.03–3.07 Å
Te ×4 at 0.5826 0.5000 0.8675; neighbours 3 Cu at 2.60 Å, 1 Zr at 2.75 Å
Volume 146.9 Å³ per formula unit, formation energy −372 kJ/mol